Bi12TO20, T = Si, Ge and Pb, space group I23 (No. 197) (calculated, from a machine-learned potential, ±0.03 eV per atom)

compound   a (Å)   volume per formula unit (Å³)  T–O distance (Å)  energy of formation (eV per formula unit)
Bi12SiO20  10.042  506.3                         1.65              -46.08
Bi12GeO20  10.087  513.2                         1.76              -42.67
Bi12PbO20  10.186  528.5                         2.05              -38.52

---

Reaction energies between solids at 0 K

Bi2O3 + 3 K2O = 2 K3BiO3
Formation energies (kcal/mol): Bi2O3 −136.6; K2O −83.7; K3BiO3 −247.4.
ΔE = 2×(−247.4) − 1×(−136.6) − 3×(−83.7) ≈ −107 ± 5 kcal/mol

SiSe2 + 2 CaSe = Ca2SiSe4
Formation energies (kcal/mol): SiSe2 −36; CaSe −107; Ca2SiSe4 −250.
ΔE = 1×(−250) − 1×(−36) − 2×(−107) = 0 ± 5 kcal/mol

2 MnF4 + CaF2 = CaMn2F10
Formation energies (kcal/mol): MnF4 −265; CaF2 −295; CaMn2F10 −826.
ΔE = 1×(−826) − 2×(−265) − 1×(−295) = −1 ± 2 kcal/mol

BaS + CoS = BaCoS2
Formation energies (kcal/mol): BaS −113; CoS −20; BaCoS2 −130.
ΔE = 1×(−130) − 1×(−113) − 1×(−20) = 3 ± 2 kcal/mol

LiF + 2 FeF3 = LiFe2F7
Formation energies (kcal/mol): LiF −148.1; FeF3 −238.2; LiFe2F7 −624.7.
ΔE = 1×(−624.7) − 1×(−148.1) − 2×(−238.2) ≈ 0 ± 1.7 kcal/mol

4 LiF + ZrF4 = Li4ZrF8
Formation energies (kcal/mol): LiF −148; ZrF4 −459; Li4ZrF8 −1059.
ΔE = 1×(−1059) − 4×(−148) − 1×(−459) = −8 ± 2 kcal/mol

2 SbF5 + MgF2 = MgSb2F12
Formation energies (kcal/mol): SbF5 −322.0; MgF2 −269.4; MgSb2F12 −927.6.
ΔE = 1×(−927.6) − 2×(−322.0) − 1×(−269.4) ≈ −14 ± 3 kcal/mol

TaF5 + 3 KF = K3TaF8
Formation energies (kcal/mol): TaF5 −459.8; KF −135.8; K3TaF8 −920.1.
ΔE = 1×(−920.1) − 1×(−459.8) − 3×(−135.8) ≈ −53 ± 2 kcal/mol

5 MoO3 + Cs2O = Cs2Mo5O16
Formation energies (kcal/mol): MoO3 −180; Cs2O −81; Cs2Mo5O16 −1109.
ΔE = 1×(−1109) − 5×(−180) − 1×(−81) = −128 ± 9 kcal/mol

3 Li2O + 2 TeO3 = Li6Te2O9
Formation energies (kcal/mol): Li2O −143.6; TeO3 −91.6; Li6Te2O9 −703.1.
ΔE = 1×(−703.1) − 3×(−143.6) − 2×(−91.6) ≈ −89 ± 12 kcal/mol

---

Bi2O3 + UO3 -> Bi2UO6   -10 ± 3 kcal/mol
V2O5 + SO3 -> V2SO8   -11 ± 6 kcal/mol
Ga2O3 + 2 Y2O3 -> Y4Ga2O9   -2 ± 6 kcal/mol
Ga2O3 + 2 La2O3 -> La4Ga2O9   -24 ± 6 kcal/mol
2 MoO2 + Na2O -> Na2Mo2O5   -8 ± 3 kcal/mol
HfS2 + Sm2S3 -> Sm2HfS5   -8 ± 4 kcal/mol

---

Lowest-energy products of mixtures of solids, 0 K

Bi2O3 + 3 Sr ⟶ 2 Bi + 3 SrO   -289 ± 4 kcal/mol
LiCl + BaCl2: no products of lower energy found
2 TaI5 + 5 Zn ⟶ 2 Ta + 5 ZnI2   -119 ± 8 kcal/mol